Lu5Ga3 polymorphs (computed, ±7 meV/atom)

1) P6_3/mcm, 191.0 Å³ per formula unit, relative energy 10 meV/atom; a = 8.390 Å, c = 6.265 Å
   Lu (0.333, 0.667, 0.500): 6 Ga at 3.00 Å, 8 Lu at 3.13–3.60 Å
   Lu (0.756, 0.000, 0.250): 5 Ga at 2.93–3.40 Å, 10 Lu at 3.54–3.74 Å
   Ga (0.400, 0.000, 0.250): 9 Lu at 2.93–3.40 Å
2) C2/m, 189.9 Å³ per formula unit, relative energy 0 meV/atom; a = 8.384 Å, b = 14.457 Å, c = 6.269 Å, β = 91.3 °
   Lu (0.125, 0.380, 0.238): 5 Ga at 2.97–3.66 Å, 10 Lu at 3.45–3.94 Å
   Lu (0.767, 0.500, 0.270): 4 Ga at 2.95–3.05 Å, 10 Lu at 3.47–3.79 Å
   Lu (0.000, 0.853, 0.000): 6 Ga at 2.93–3.09 Å, 9 Lu at 3.18–4.26 Å
   Lu (0.000, 0.816, 0.500): 6 Ga at 2.93–3.12 Å, 10 Lu at 3.18–4.60 Å
   Ga (0.800, 0.701, 0.216): 9 Lu at 2.93–3.66 Å
   Ga (0.408, 0.500, 0.308): 1 Ga at 2.83 Å, 8 Lu at 2.97–3.05 Å


LuGaO3 polymorphs

a) Pm-3m, 53.0 Å³ per formula unit, relative energy 392 meV/atom
   Lu: 12 O at 2.66 Å
   Ga: 6 O at 1.88 Å
   O: 2 Ga at 1.88 Å, 4 Lu at 2.66 Å

b) P6_3cm, 58.6 Å³ per formula unit, relative energy 0 meV/atom
   Lu: 7 O at 2.21–2.47 Å
   Lu: 7 O at 2.22–2.34 Å
   Ga: 5 O at 1.88–2.00 Å
   O: 1 Ga at 1.90 Å, 3 Lu at 2.21 Å
   O: 1 Ga at 1.88 Å, 3 Lu at 2.25 Å
   O: 3 Ga at 1.98 Å, 1 Lu at 2.47 Å
   O: 3 Ga at 2.00 Å, 1 Lu at 2.34 Å

c) Pnma, 52.8 Å³ per formula unit, relative energy 14 meV/atom
   Lu: 9 O at 2.18–3.14 Å
   Ga: 6 O at 1.97–2.00 Å
   O: 2 Ga at 1.97 Å, 3 Lu at 2.18–3.14 Å
   O: 2 Ga at 1.97–2.00 Å, 3 Lu at 2.22–2.63 Å

d) P6_3/mmc, 59.1 Å³ per formula unit, relative energy 23 meV/atom
   Lu: 8 O at 2.22–2.90 Å
   Ga: 5 O at 1.90–1.98 Å
   O: 1 Ga at 1.90 Å, 3 Lu at 2.22 Å
   O: 3 Ga at 1.98 Å, 2 Lu at 2.90 Å


LuNiGe2 polymorphs (±3 kJ/mol)

a) Cmcm, 66.9 Å³ per formula unit, relative energy 10.9 kJ/mol; a = 3.924 Å, b = 17.045 Å, c = 4.000 Å
   Lu (0.500, 0.606, 0.250): 10 Ge at 3.01–3.19 Å, 5 Ni at 3.03–3.75 Å, 6 Lu at 3.92–4.14 Å
   Ni (0.500, 0.826, 0.250): 5 Ge at 2.26–2.38 Å, 5 Lu at 3.03–3.75 Å
   Ge (0.500, 0.959, 0.250): 1 Ni at 2.26 Å, 2 Ge at 2.45 Å, 6 Lu at 3.01–3.19 Å
   Ge (0.000, 0.749, 0.250): 4 Ni at 2.37 Å, 4 Ge at 2.80 Å, 4 Lu at 3.12–3.18 Å

b) Immm, 66.8 Å³ per formula unit, relative energy 0.0 kJ/mol; a = 4.076 Å, b = 8.366 Å, c = 15.666 Å
   Lu (0.500, 0.240, 0.000): 4 Ni at 3.08 Å, 10 Ge at 3.10–3.23 Å, 6 Lu at 3.76–4.35 Å
   Lu (0.000, 0.500, 0.297): 9 Ge at 2.84–3.41 Å, 6 Ni at 3.04–3.14 Å, 4 Lu at 3.76–4.08 Å
   Ni (0.000, 0.751, 0.148): 5 Ge at 2.32–2.55 Å, 5 Lu at 3.04–3.14 Å
   Ge (0.000, 0.842, 0.303): 3 Ni at 2.32–2.55 Å, 1 Ge at 2.64 Å, 4 Lu at 2.87–3.21 Å
   Ge (0.000, 0.500, 0.079): 2 Ni at 2.35 Å, 1 Ge at 2.48 Å, 5 Lu at 3.23–3.41 Å
   Ge (0.000, 0.000, 0.077): 2 Ni at 2.36 Å, 1 Ge at 2.41 Å, 6 Lu at 2.84–3.10 Å


Crystal structure (±0.7 kcal/mol per atom)

Lu2GeO5
Space group Pnma (No. 62), 32 atoms in the conventional cell
Cell: a = 10.045 Å, b = 3.613 Å, c = 10.875 Å
Lu ×4 at 0.6123 0.2500 0.7798
Lu ×4 at 0.6362 0.2500 0.4452
Ge ×4 at 0.6731 0.2500 0.1208
O ×4 at 0.4930 0.2500 0.6062
O ×4 at 0.5041 0.2500 0.1526
O ×4 at 0.7299 0.7500 0.1187
O ×4 at 0.7449 0.7500 0.7699
O ×4 at 0.7248 0.2500 0.9623
Volume 98.7 Å³ per formula unit, formation energy −607 kcal/mol


Lu2Ge2O7 polymorphs (±7 kJ/mol)

a) P4_12_12, 136.9 Å³ per formula unit, relative energy 22.4 kJ/mol; a = 6.703 Å, c = 12.189 Å
   Lu (0.144, 0.373, 0.386): 7 O at 2.18–2.49 Å
   Ge (0.150, 0.899, 0.382): 4 O at 1.73–1.77 Å
   O (0.804, 0.196, 0.750): 2 Ge at 1.76 Å
   O (0.964, 0.078, 0.378): 1 Ge at 1.73 Å, 2 Lu at 2.18–2.32 Å
   O (0.837, 0.435, 0.321): 1 Ge at 1.77 Å, 3 Lu at 2.24–2.49 Å
   O (0.321, 0.858, 0.044): 1 Ge at 1.73 Å, 2 Lu at 2.21–2.22 Å
b) Fd-3m, 116.7 Å³ per formula unit, relative energy 0.0 kJ/mol; a = 9.773 Å; origin choice 2
   Lu (0.750, 0.750, 0.000): 8 O at 2.12–2.41 Å
   Ge (0.750, 0.750, 0.500): 6 O at 1.89 Å
   O (0.125, 0.625, 0.625): 4 Lu at 2.12 Å
   O (0.625, 0.422, 0.625): 2 Ge at 1.89 Å, 2 Lu at 2.41 Å


Crystal structures (±0.05 eV/atom)

### Lu11Ge10
Space group I4/mmm (No. 139), 84 atoms in the conventional cell
Cell: a = 10.618 Å, c = 15.814 Å
Lu ×16 at 0.2514 0.0000 0.8119
Lu ×8 at 0.6818 0.6818 0.5000
Lu ×4 at 0.0000 0.0000 0.6616
Lu ×16 at 0.3261 0.0000 0.6025
Ge ×8 at 0.0000 0.3584 0.0000
Ge ×4 at 0.0000 0.0000 0.8856
Ge ×8 at 0.8784 0.8784 0.5000
Ge ×4 at 0.5000 0.0000 0.7500
Ge ×16 at 0.2080 0.2080 0.6804
Volume 445.7 Å³ per formula unit, formation energy -0.895 eV/atom
Same arrangement of atoms: Sc11Ge10, Tm11Ge10, Er11Ge10, Ho11Ge10

### Y2AlPb
Space group I4/mmm (No. 139), 8 atoms in the conventional cell
Cell: a = 4.798 Å, c = 8.663 Å
Y ×4 at 0.0000 0.5000 0.7500
Al ×2 at 0.5000 0.5000 0.0000
Pb ×2 at 0.5000 0.5000 0.5000
Volume 99.7 Å³ per formula unit, formation energy -0.491 eV/atom

### CdGeP2
Space group Fm-3m (No. 225), 16 atoms in the conventional cell
Cell: a = 6.583 Å
Cd ×4 at 0.0000 0.0000 0.5000
Ge ×4 at 0.0000 0.0000 0.0000
P ×8 at 0.2500 0.7500 0.7500
Volume 71.3 Å³ per formula unit, formation energy 0.523 eV/atom

### Sr3Re2N4
Space group Pnma (No. 62), 36 atoms in the conventional cell
Cell: a = 6.100 Å, b = 10.552 Å, c = 9.162 Å
Sr ×4 at 0.3485 0.7500 0.1872
Sr ×8 at 0.5386 0.4075 0.1540
Re ×8 at 0.5381 0.1228 0.4946
N ×8 at 0.7127 0.9672 0.4237
N ×4 at 0.3881 0.2500 0.3740
N ×4 at 0.8065 0.2500 0.5174
Volume 147.4 Å³ per formula unit, formation energy -0.431 eV/atom

### Nd7S6Cl9
Space group P2/c (No. 13), 44 atoms in the conventional cell
Cell: a = 24.130 Å, b = 6.632 Å, c = 6.880 Å, β = 97.71 °
Nd ×2 at 0.5000 0.2862 0.7500
Nd ×4 at 0.6436 0.6968 0.8784
Nd ×4 at 0.9231 0.2804 0.5074
Nd ×4 at 0.2149 0.3032 0.6367
S ×4 at 0.7173 0.5545 0.6192
S ×4 at 0.4284 0.5382 0.9261
S ×4 at 0.1392 0.5535 0.8125
Cl ×4 at 0.6894 0.0665 0.7293
Cl ×4 at 0.0558 0.1153 0.6141
Cl ×4 at 0.8205 0.9191 0.0354
Cl ×4 at 0.5597 0.0450 0.4445
Cl ×2 at 0.0000 0.4450 0.2500
Volume 545.6 Å³ per formula unit, formation energy -2.536 eV/atom

### H13B10I
Space group P2_1/c (No. 14), 192 atoms in the conventional cell
Cell: a = 13.587 Å, b = 11.790 Å, c = 13.930 Å, β = 119.77 °
B ×4 at 0.9952 0.7796 0.1622
B ×4 at 0.8497 0.8120 0.1076
B ×4 at 0.7961 0.7045 0.1581
B ×4 at 0.8853 0.6751 0.3186
B ×4 at 0.0103 0.7567 0.3954
B ×4 at 0.0846 0.7468 0.3216
B ×4 at 0.8869 0.6732 0.1030
B ×4 at 0.8962 0.5964 0.2177
B ×4 at 0.0208 0.6258 0.3458
B ×4 at 0.0205 0.6433 0.2194
B ×4 at 0.4996 0.8485 0.3340
B ×4 at 0.3529 0.8203 0.2509
B ×4 at 0.3004 0.9269 0.1475
B ×4 at 0.3862 0.9508 0.0689
B ×4 at 0.5074 0.8644 0.1094
B ×4 at 0.5859 0.8735 0.2557
B ×4 at 0.3953 0.9586 0.2894
B ×4 at 0.4038 0.0312 0.1817
B ×4 at 0.5250 0.9958 0.1703
B ×4 at 0.5284 0.9816 0.2985
H ×4 at 0.9445 0.8648 0.1806
H ×4 at 0.8084 0.8142 0.1767
H ×4 at 0.9007 0.7844 0.3385
H ×4 at 0.0374 0.8335 0.3416
H ×4 at 0.0464 0.8200 0.1227
H ×4 at 0.7966 0.8757 0.0348
H ×4 at 0.6976 0.6870 0.1143
H ×4 at 0.8346 0.6437 0.3623
H ×4 at 0.0474 0.7901 0.4866
H ×4 at 0.1828 0.7668 0.3650
H ×4 at 0.8585 0.6266 0.0179
H ×4 at 0.8586 0.5032 0.2024
H ×4 at 0.6831 0.8485 0.3049
H ×4 at 0.9279 0.0508 0.0934
H ×4 at 0.4452 0.7632 0.2683
H ×4 at 0.3092 0.8166 0.1412
H ×4 at 0.3970 0.8407 0.0631
H ×4 at 0.5332 0.7880 0.1895
H ×4 at 0.5516 0.8102 0.4241
H ×4 at 0.2985 0.7597 0.2737
H ×4 at 0.2023 0.9468 0.0986
H ×4 at 0.3346 0.9824 0.9763
H ×4 at 0.5402 0.8293 0.0510
H ×4 at 0.5776 0.4321 0.6571
H ×4 at 0.3694 0.3743 0.6612
H ×4 at 0.3710 0.4916 0.8480
I ×4 at 0.1362 0.5397 0.1910
I ×4 at 0.6501 0.0829 0.4382
Volume 242.1 Å³ per formula unit, formation energy -0.074 eV/atom


LuHO2 polymorphs (±0.6 kcal/mol)

A) P2_1/m, 41.1 Å³ per formula unit, relative energy 0.0 kcal/mol; a = 4.235 Å, b = 3.532 Å, c = 5.816 Å, β = 109.2 °
   Lu (0.332, 0.750, 0.188): 7 O at 2.22–2.38 Å
   H (0.982, 0.750, 0.580): 1 O at 0.96 Å
   O (0.768, 0.750, 0.055): 4 Lu at 2.22–2.26 Å
   O (0.748, 0.750, 0.562): 1 H at 0.96 Å, 3 Lu at 2.31–2.38 Å

B) Pmn2_1, 43.3 Å³ per formula unit, relative energy 2.7 kcal/mol; a = 3.394 Å, b = 4.767 Å, c = 5.352 Å
   Lu (0.500, 0.719, 0.986): 6 O at 2.15–2.33 Å
   H (0.000, 0.180, 0.960): 1 O at 0.99 Å
   O (0.000, 0.013, 0.850): 1 H at 0.99 Å, 3 Lu at 2.32 Å
   O (0.500, 0.516, 0.627): 3 Lu at 2.15–2.17 Å

C) P2_1/c, 43.3 Å³ per formula unit, relative energy 2.9 kcal/mol; a = 5.838 Å, b = 5.365 Å, c = 5.834 Å, β = 108.6 °
   Lu (0.268, 0.486, 0.752): 6 O at 2.15–2.33 Å
   H (0.214, 0.969, 0.768): 1 O at 1.00 Å
   O (0.367, 0.141, 0.624): 3 Lu at 2.15–2.18 Å
   O (0.130, 0.863, 0.857): 1 H at 1.00 Å, 3 Lu at 2.30–2.33 Å


LuH3 polymorphs (±7 meV/atom)

A) P-3c1, 34.2 Å³ per formula unit, relative energy 0 meV/atom; a = 6.098 Å, c = 6.367 Å
   Lu (0.662, 0.000, 0.750): 11 H at 2.06–2.45 Å
   H (0.320, 0.965, 0.910): 4 Lu at 2.16–2.45 Å
   H (0.000, 0.000, 0.750): 3 Lu at 2.06 Å
   H (0.667, 0.333, 0.817): 3 Lu at 2.06 Å

B) R3m, 31.6 Å³ per formula unit, relative energy 107 meV/atom; a = 3.500 Å, c = 8.926 Å
   Lu (0.000, 0.000, 0.979): 14 H at 2.07–2.76 Å
   H (0.000, 0.000, 0.748): 4 Lu at 2.07–2.22 Å
   H (0.333, 0.667, 0.916): 4 Lu at 2.10–2.41 Å
   H (0.667, 0.333, 0.857): 6 Lu at 2.30–2.76 Å


Crystal structures (±0.05 eV per atom)

Lu2HgTl
Space group Fm-3m (No. 225), 16 atoms in the conventional cell
Cell: a = 7.283 Å
Lu ×8 at 0.2500 0.2500 0.2500; neighbours 4 Hg at 3.15 Å, 4 Tl at 3.15 Å, 6 Lu at 3.64 Å
Tl ×4 at 0.0000 0.0000 0.0000; neighbours 8 Lu at 3.15 Å
Hg ×4 at 0.5000 0.5000 0.5000; neighbours 8 Lu at 3.15 Å
Volume 96.6 Å³ per formula unit, formation energy -2.09 eV per formula unit
Same arrangement of atoms: MgPm2Tl, BeFe2P, Sr2AuP, Dy2RhZn

Mg5In
Space group R32 (No. 155), 18 atoms in the conventional cell
Cell: a = 5.479 Å, c = 15.582 Å
Mg ×9 at 0.6659 0.0000 0.5000; neighbours 10 Mg at 3.16–3.19 Å, 2 In at 3.17 Å
Mg ×6 at 0.6667 0.3333 0.6659; neighbours 3 In at 3.16 Å, 9 Mg at 3.16–3.19 Å
In ×3 at 0.6667 0.3333 0.3333; neighbours 12 Mg at 3.16 Å
Volume 135.1 Å³ per formula unit, formation energy -0.28 eV per formula unit
Same arrangement of atoms: Mg5Ge, Au5Sn, Mg5Au

Mg14YCo
Space group Amm2 (No. 38), 32 atoms in the conventional cell
Cell: a = 10.185 Å, b = 6.150 Å, c = 11.367 Å
Y ×2 at 0.5000 0.5000 0.6843; neighbours 2 Co at 3.09 Å, 14 Mg at 3.15–4.04 Å
Mg ×2 at 0.0000 0.5000 0.6660; neighbours 12 Mg at 3.08–3.27 Å
Mg ×2 at 0.0000 0.0000 0.6704; neighbours 12 Mg at 3.08–3.34 Å
Mg ×4 at 0.5000 0.7628 0.4375; neighbours 1 Co at 2.86 Å, 8 Mg at 2.92–3.26 Å, 2 Y at 3.23 Å
Mg ×4 at 0.0000 0.7450 0.4185; neighbours 12 Mg at 3.01–3.50 Å
Mg ×8 at 0.2534 0.7533 0.5802; neighbours 10 Mg at 2.99–3.43 Å, 1 Co at 3.05 Å, 1 Y at 3.18 Å
Mg ×4 at 0.2390 0.0000 0.3326; neighbours 11 Mg at 3.06–3.27 Å, 1 Y at 3.15 Å
Mg ×4 at 0.2866 0.5000 0.3134; neighbours 1 Co at 2.83 Å, 11 Mg at 3.05–3.50 Å, 2 Y at 4.04 Å
Co ×2 at 0.5000 0.0000 0.6543; neighbours 8 Mg at 2.83–3.05 Å, 2 Y at 3.09 Å
Volume 356.0 Å³ per formula unit, formation energy 0.72 eV per formula unit

SbO2
Space group Cc (No. 9), 48 atoms in the conventional cell
Cell: a = 9.350 Å, b = 10.541 Å, c = 7.344 Å, β = 120.52 °
Sb ×4 at 0.4185 0.7554 0.8542; neighbours 5 O at 1.93–1.99 Å
Sb ×4 at 0.6058 0.9893 0.1950; neighbours 6 O at 1.95–2.11 Å
Sb ×4 at 0.8833 0.7525 0.7991; neighbours 3 O at 1.95–2.12 Å
Sb ×4 at 0.5787 0.4913 0.1158; neighbours 5 O at 1.98–2.27 Å
O ×4 at 0.5971 0.6684 0.4861; neighbours 2 Sb at 1.95–1.98 Å
O ×4 at 0.6936 0.1868 0.6533; neighbours 2 Sb at 1.99–2.11 Å
O ×4 at 0.3970 0.9005 0.0051; neighbours 2 Sb at 1.96 Å
O ×4 at 0.9093 0.8440 0.5725; neighbours 3 Sb at 1.95–2.26 Å
O ×4 at 0.5315 0.6077 0.8310; neighbours 3 Sb at 1.94–2.27 Å
O ×4 at 0.8224 0.9320 0.8728; neighbours 3 Sb at 1.95–2.23 Å
O ×4 at 0.5926 0.9319 0.4401; neighbours 2 Sb at 1.96–1.99 Å
O ×4 at 0.4702 0.1442 0.1752; neighbours 2 Sb at 1.93–2.03 Å
Volume 39.0 Å³ per formula unit, formation energy -4.27 eV per formula unit


Crystal structure

### HoLu3
Space group P6_3/mmc (No. 194), 8 atoms in the conventional cell
Cell: a = 7.038 Å, c = 5.536 Å
Ho ×2; neighbours 12 Lu at 3.44–3.52 Å
Lu ×6; neighbours 8 Lu at 3.43–3.53 Å, 4 Ho at 3.44–3.52 Å
Volume 118.7 Å³ per formula unit, formation energy 0.04 eV per formula unit
Same arrangement of atoms: YbSm3, RhZn3, Ca3W, Na3Au